Crystal structures (computed, ±3 kJ/mol per atom)

Na6Zn7ZrS12O48
Space group P1 (No. 1), 222 atoms in the conventional cell
Cell: a = 8.642 Å, b = 14.996 Å, c = 21.757 Å, α = 89.98 °, β = 89.80 °, γ = 89.95 °
Na: neighbours 6 to 9 O at 2.27–3.02 Å
Zr: neighbours 6 O at 2.02–2.11 Å
Zn: neighbours 6 O at 1.97–2.29 Å
S: neighbours 4 O at 1.44–1.52 Å
O: neighbours 1 S at 1.44–1.52 Å, 0 to 1 Zn at 1.97–2.29 Å, 0 to 3 Na at 2.27–3.02 Å, 0 to 1 Zr at 2.02–2.11 Å
Volume 939.9 Å³ per formula unit, formation energy -13431 kJ/mol

NaSbO7
Space group P1 (No. 1), 18 atoms in the conventional cell
Cell: a = 5.610 Å, b = 6.397 Å, c = 7.163 Å, α = 87.46 °, β = 69.43 °, γ = 88.48 °
Na ×1 at 0.5530 0.3839 0.8256; neighbours 8 O at 2.25–2.82 Å
Na ×1 at 0.4351 0.8847 0.1637; neighbours 8 O at 2.29–2.71 Å
Sb ×1 at 0.2853 0.4107 0.3815; neighbours 5 O at 1.83–2.02 Å
Sb ×1 at 0.7153 0.8960 0.6158; neighbours 5 O at 1.82–2.03 Å
O ×1 at 0.3710 0.5230 0.1273; neighbours 1 Sb at 1.83 Å, 2 Na at 2.25–2.39 Å
O ×1 at 0.4543 0.6561 0.4394; neighbours 1 O at 1.46 Å, 1 Sb at 1.99 Å, 1 Na at 2.44 Å
O ×1 at 0.9375 0.4796 0.5646; neighbours 1 O at 1.47 Å, 1 Sb at 1.98 Å, 1 Na at 2.38 Å
O ×1 at 0.6040 0.0333 0.8492; neighbours 1 Sb at 1.82 Å, 2 Na at 2.26–2.29 Å
O ×1 at 0.5789 0.0423 0.4188; neighbours 1 O at 1.47 Å, 1 Sb at 2.01 Å, 1 Na at 2.50 Å
O ×1 at 0.0744 0.9794 0.4609; neighbours 1 O at 1.46 Å, 1 Sb at 2.00 Å, 1 Na at 2.45 Å
O ×1 at 0.5307 0.2586 0.4831; neighbours 1 O at 1.47 Å, 1 Sb at 1.99 Å, 1 Na at 2.66 Å
O ×1 at 0.0894 0.2893 0.8905; neighbours 1 O at 1.20 Å, 1 Na at 2.56 Å
O ×1 at 0.1214 0.1587 0.3198; neighbours 1 O at 1.46 Å, 1 Sb at 2.02 Å, 1 Na at 2.46 Å
O ×1 at 0.4610 0.6760 0.6399; neighbours 1 O at 1.46 Å, 1 Sb at 1.99 Å, 1 Na at 2.40 Å
O ×1 at 0.9007 0.7544 0.1054; neighbours 1 O at 1.20 Å, 1 Na at 2.61 Å
O ×1 at 0.9187 0.6596 0.6892; neighbours 1 O at 1.47 Å, 1 Sb at 2.03 Å, 1 Na at 2.63 Å
O ×1 at 0.8949 0.3079 0.0308; neighbours 1 O at 1.20 Å, 1 Na at 2.82 Å
O ×1 at 0.0744 0.8566 0.9947; neighbours 1 O at 1.20 Å, 1 Na at 2.71 Å
Volume 120.2 Å³ per formula unit, formation energy -568 kJ/mol

Na6SbO5
Space group Amm2 (No. 38), 48 atoms in the conventional cell
Cell: a = 10.786 Å, b = 10.572 Å, c = 5.760 Å
Na ×4 at 0.0000 0.2734 0.4960; neighbours 5 O at 2.39–2.43 Å
Na ×4 at 0.5000 0.1965 0.3631; neighbours 5 O at 2.44–2.51 Å
Na ×8 at 0.7444 0.2277 0.0025; neighbours 4 O at 2.19–2.37 Å
Na ×4 at 0.7052 0.0000 0.3255; neighbours 5 O at 2.25–2.75 Å
Na ×4 at 0.8348 0.5000 0.2274; neighbours 5 O at 2.22–2.99 Å
Sb ×2 at 0.5000 0.5000 0.2974; neighbours 5 O at 1.94–1.97 Å
Sb ×2 at 0.0000 0.0000 0.2957; neighbours 5 O at 1.95–2.19 Å
O ×8 at 0.3762 0.1291 0.7109; neighbours 1 Sb at 1.97 Å, 6 Na at 2.33–2.75 Å
O ×8 at 0.8558 0.1460 0.2844; neighbours 6 Na at 2.19–2.99 Å, 1 Sb at 2.19 Å
O ×2 at 0.5000 0.0000 0.1338; neighbours 1 Sb at 1.94 Å, 4 Na at 2.46 Å
O ×2 at 0.0000 0.5000 0.4565; neighbours 1 Sb at 1.95 Å, 4 Na at 2.22–2.41 Å
Volume 164.2 Å³ per formula unit, formation energy -1845 kJ/mol

Na2Sb3O8
Space group P4_332 (No. 212), 52 atoms in the conventional cell
Cell: a = 9.166 Å
Na ×8 at 0.5093 0.5093 0.5093; neighbours 4 O at 2.30 Å
Sb ×12 at 0.6171 0.6329 0.1250; neighbours 6 O at 1.97–2.13 Å
O ×24 at 0.5796 0.6464 0.9085; neighbours 2 Sb at 1.97–2.02 Å, 1 Na at 2.30 Å
O ×8 at 0.6356 0.8644 0.1356; neighbours 3 Sb at 2.13 Å, 1 Na at 2.30 Å
Volume 192.5 Å³ per formula unit, formation energy -2054 kJ/mol
Same arrangement of atoms: Zn2Ge3O8

---

NaSbO12
Space group P4_2/n (No. 86), 28 atoms in the conventional cell, origin choice 2
Cell: a = 8.816 Å, c = 6.816 Å
Na ×2 at 0.2500 0.2500 0.7500; neighbours 8 O at 2.36–2.99 Å
Sb ×2 at 0.2500 0.2500 0.2500; neighbours 4 O at 1.88 Å
O ×8 at 0.9098 0.3211 0.0363; neighbours 1 O at 1.21 Å
O ×8 at 0.5703 0.1799 0.8613; neighbours 1 O at 1.21 Å, 1 Na at 2.99 Å
O ×8 at 0.3869 0.2163 0.4564; neighbours 1 Sb at 1.88 Å, 1 Na at 2.36 Å
Volume 264.9 Å³ per formula unit, formation energy -354 kJ/mol

NaSbO6
Space group C2 (No. 5), 64 atoms in the conventional cell
Cell: a = 11.648 Å, b = 11.650 Å, c = 6.768 Å, β = 90.15 °
Na ×2 at 0.0000 0.3112 0.0000; neighbours 6 O at 2.28–2.38 Å
Na ×2 at 0.5000 0.1893 0.0000; neighbours 6 O at 2.28–2.39 Å
Na ×4 at 0.1891 0.0000 0.4993; neighbours 6 O at 2.28–2.39 Å
Sb ×4 at 0.3087 0.4998 0.0004; neighbours 4 O at 1.81–2.14 Å
Sb ×2 at 0.0000 0.3085 0.5000; neighbours 4 O at 1.81–2.14 Å
Sb ×2 at 0.5000 0.1911 0.5000; neighbours 4 O at 1.81–2.14 Å
O ×4 at 0.1662 0.5923 0.8787; neighbours 1 O at 1.31 Å, 1 Sb at 2.14 Å, 1 Na at 2.39 Å
O ×4 at 0.3338 0.9076 0.8786; neighbours 1 O at 1.31 Å, 1 Sb at 2.14 Å, 1 Na at 2.38 Å
O ×4 at 0.1697 0.3996 0.3149; neighbours 1 O at 1.31 Å, 1 Na at 2.38 Å
O ×4 at 0.3305 0.1005 0.3148; neighbours 1 O at 1.31 Å, 1 Na at 2.38 Å
O ×4 at 0.3994 0.3305 0.1848; neighbours 1 O at 1.32 Å, 1 Na at 2.38 Å
O ×4 at 0.1003 0.1696 0.1849; neighbours 1 O at 1.32 Å, 1 Na at 2.38 Å
O ×4 at 0.9076 0.1663 0.6210; neighbours 1 O at 1.32 Å, 1 Sb at 2.14 Å, 1 Na at 2.38 Å
O ×4 at 0.5924 0.3338 0.6210; neighbours 1 O at 1.32 Å, 1 Sb at 2.14 Å, 1 Na at 2.39 Å
O ×4 at 0.3588 0.5845 0.2074; neighbours 1 Sb at 1.81 Å, 1 Na at 2.29 Å
O ×4 at 0.1411 0.9156 0.2061; neighbours 1 Sb at 1.81 Å, 1 Na at 2.28 Å
O ×4 at 0.0846 0.3588 0.7071; neighbours 1 Sb at 1.81 Å, 1 Na at 2.28 Å
O ×4 at 0.4155 0.1413 0.7064; neighbours 1 Sb at 1.81 Å, 1 Na at 2.28 Å
Volume 114.8 Å³ per formula unit, formation energy -466 kJ/mol

Na3Sb5O14
Space group Pba2 (No. 32), 88 atoms in the conventional cell
Cell: a = 7.169 Å, b = 23.666 Å, c = 7.553 Å
Na ×4 at 0.7309 0.5188 0.8635; neighbours 6 O at 2.39–3.00 Å
Na ×4 at 0.0850 0.6658 0.2318; neighbours 5 O at 2.30–2.50 Å
Na ×4 at 0.0811 0.6636 0.7110; neighbours 5 O at 2.31–2.48 Å
Sb ×4 at 0.9132 0.5569 0.4677; neighbours 6 O at 1.90–2.04 Å
Sb ×4 at 0.4018 0.5639 0.4680; neighbours 6 O at 1.90–2.16 Å
Sb ×4 at 0.6078 0.6420 0.1984; neighbours 6 O at 1.92–2.13 Å
Sb ×4 at 0.6056 0.6429 0.7374; neighbours 6 O at 1.93–2.07 Å
Sb ×4 at 0.3326 0.7450 0.9686; neighbours 6 O at 1.96–1.99 Å
O ×2 at 0.0000 0.5000 0.6442; neighbours 2 Sb at 1.99 Å, 2 Na at 2.58 Å
O ×2 at 0.0000 0.5000 0.3004; neighbours 2 Sb at 1.95 Å
O ×4 at 0.6610 0.5175 0.4722; neighbours 3 Sb at 1.98–2.16 Å, 1 Na at 3.00 Å
O ×4 at 0.4464 0.5737 0.2219; neighbours 2 Sb at 1.90–2.00 Å
O ×4 at 0.4472 0.5711 0.7179; neighbours 2 Sb at 1.92–2.05 Å, 2 Na at 2.62–2.71 Å
O ×4 at 0.1552 0.5977 0.4732; neighbours 2 Sb at 1.94–1.99 Å, 2 Na at 2.44–2.49 Å
O ×4 at 0.8322 0.6008 0.6678; neighbours 2 Sb at 1.92–1.98 Å, 2 Na at 2.35–2.54 Å
O ×4 at 0.8376 0.6056 0.2802; neighbours 2 Sb at 1.90–1.96 Å, 1 Na at 2.30 Å
O ×4 at 0.6614 0.6121 0.9674; neighbours 2 Sb at 1.92 Å, 1 Na at 2.39 Å
O ×4 at 0.5353 0.6417 0.4723; neighbours 3 Sb at 2.07–2.13 Å
O ×4 at 0.3885 0.6873 0.1507; neighbours 2 Sb at 1.94–1.98 Å, 1 Na at 2.32 Å
O ×4 at 0.3853 0.6868 0.7870; neighbours 2 Sb at 1.93–1.98 Å, 1 Na at 2.32 Å
O ×4 at 0.7712 0.7069 0.7612; neighbours 2 Sb at 1.93–1.99 Å, 1 Na at 2.48 Å
O ×4 at 0.7697 0.7071 0.1739; neighbours 2 Sb at 1.94–1.97 Å, 1 Na at 2.50 Å
O ×4 at 0.0749 0.7166 0.9678; neighbours 2 Sb at 1.96 Å, 2 Na at 2.31–2.33 Å
Volume 320.4 Å³ per formula unit, formation energy -3647 kJ/mol